Crystal structures (calculated, ±3 kJ/mol per atom)

### Cs3ScO3
Space group C2/m (No. 12), 28 atoms in the conventional cell
Cell: a = 7.721 Å, b = 12.269 Å, c = 7.370 Å, β = 102.76 °
Cs ×4 at 0.1378 0.5000 0.8470; neighbours 5 O at 2.81–3.20 Å
Cs ×4 at 0.0000 0.7952 0.0000; neighbours 6 O at 2.92–3.65 Å
Cs ×4 at 0.0000 0.7342 0.5000; neighbours 6 O at 3.09–3.55 Å
Sc ×4 at 0.3370 0.5000 0.3496; neighbours 4 O at 1.96–2.04 Å
O ×4 at 0.3970 0.5000 0.6335; neighbours 2 Sc at 2.03 Å, 5 Cs at 2.81–3.65 Å
O ×8 at 0.2160 0.3691 0.2327; neighbours 1 Sc at 1.96 Å, 6 Cs at 2.92–3.20 Å
Volume 170.2 Å³ per formula unit, formation energy -1531 kJ/mol

### Cs3ScO3
Space group P2_1/c (No. 14), 28 atoms in the conventional cell
Cell: a = 8.003 Å, b = 7.281 Å, c = 11.712 Å, β = 95.66 °
Cs ×4 at 0.1486 0.8350 0.0743; neighbours 5 O at 2.85–3.77 Å
Cs ×4 at 0.5497 0.1181 0.1558; neighbours 7 O at 2.99–3.73 Å
Cs ×4 at 0.1231 0.3212 0.1917; neighbours 5 O at 2.86–3.25 Å
Sc ×4 at 0.6513 0.5814 0.0665; neighbours 4 O at 1.95–2.05 Å
O ×4 at 0.7424 0.8277 0.0444; neighbours 1 Sc at 1.96 Å, 6 Cs at 2.99–3.25 Å
O ×4 at 0.3997 0.5562 0.0848; neighbours 2 Sc at 2.04 Å, 5 Cs at 2.85–3.73 Å
O ×4 at 0.7847 0.4471 0.1874; neighbours 1 Sc at 1.95 Å, 6 Cs at 2.86–3.77 Å
Volume 169.8 Å³ per formula unit, formation energy -1535 kJ/mol